# Relaxed crystal structure (computed, ±0.03 eV/atom)

Mg14LaBO16
Space group Cm (No. 8), 64 atoms in the conventional cell
Cell: a = 12.430 Å, b = 12.452 Å, c = 4.203 Å, β = 90.15 °
La ×2 at 0.0115 0.0000 0.9954; neighbours 6 O at 2.18–2.40 Å
Mg ×4 at 0.7535 0.2449 0.9946; neighbours 6 O at 2.02–2.10 Å
Mg ×4 at 0.6402 0.3528 0.4952; neighbours 5 O at 1.94–2.25 Å
Mg ×4 at 0.8617 0.1275 0.4945; neighbours 6 O at 1.99–2.38 Å
Mg ×4 at 0.3778 0.1282 0.4954; neighbours 6 O at 2.11–2.30 Å
Mg ×4 at 0.6223 0.8801 0.4913; neighbours 6 O at 2.08–2.29 Å
Mg ×2 at 0.2714 0.0000 0.9963; neighbours 6 O at 2.06–2.43 Å
Mg ×4 at 0.5018 0.7652 0.9951; neighbours 6 O at 2.09–2.34 Å
Mg ×2 at 0.7368 0.0000 0.9940; neighbours 6 O at 2.08–2.32 Å
B ×2 at 0.5020 0.0000 0.9905; neighbours 1 O at 1.33 Å
O ×4 at 0.6345 0.6394 0.9948; neighbours 5 Mg at 2.06–2.43 Å, 1 La at 2.31 Å
O ×4 at 0.3646 0.8631 0.9963; neighbours 5 Mg at 2.02–2.12 Å
O ×4 at 0.8695 0.8690 0.9945; neighbours 5 Mg at 2.02–2.34 Å, 1 La at 2.40 Å
O ×4 at 0.6358 0.1336 0.9922; neighbours 5 Mg at 2.02–2.12 Å
O ×2 at 0.2447 0.0000 0.4954; neighbours 6 Mg at 2.13–2.30 Å
O ×4 at 0.5045 0.7546 0.4943; neighbours 6 Mg at 2.10–2.38 Å
O ×2 at 0.7387 0.0000 0.4933; neighbours 6 Mg at 2.08–2.20 Å
O ×2 at 0.9641 0.0000 0.4951; neighbours 2 Mg at 2.03 Å, 2 La at 2.18 Å
O ×4 at 0.2548 0.7467 0.4943; neighbours 6 Mg at 1.94–2.28 Å
O ×2 at 0.4968 0.0000 0.6751; neighbours 1 B at 1.33 Å, 4 Mg at 2.29 Å
Volume 325.3 Å³ per formula unit, formation energy -2.827 eV/atom